# Lowest-energy products of mixtures of solids, 0 K (calculated, machine-learned potential)

GaF3 + HfF4: no products of lower energy found
ZnI2 + Tm -> Zn + TmI2   -249 ± 8 kJ/mol
Dy2S3 + 3 Sr -> 2 Dy + 3 SrS   -282 ± 30 kJ/mol
4 PdF4 + 8 Hg -> 7 HgF2 + PdF2 + Pd3Hg   -1387 ± 50 kJ/mol

---

ZrO2 + Tc: no products of lower energy found
2 ScF3 + 3 Sm → 2 Sc + 3 SmF2   -57 ± 5 kcal/mol
PrN + Mg3N2: no products of lower energy found